Crystal structure (calculated, from a machine-learned potential, ±1.2 kcal/mol per atom)

### GaH4PO6
Space group Pbca (No. 61), 96 atoms in the conventional cell
Cell: a = 8.567 Å, b = 9.708 Å, c = 9.893 Å
Ga ×8 at 0.1536 0.6711 0.6318; neighbours 6 O at 1.92–2.03 Å
P ×8 at 0.4684 0.8562 0.6498; neighbours 4 O at 1.53 Å
H ×8 at 0.3035 0.4599 0.5653; neighbours 1 O at 0.99 Å
H ×8 at 0.3650 0.5770 0.4663; neighbours 1 O at 0.97 Å
H ×8 at 0.3418 0.5842 0.8208; neighbours 1 O at 0.99 Å
H ×8 at 0.1986 0.6769 0.8777; neighbours 1 O at 0.98 Å
O ×8 at 0.2988 0.8246 0.6099; neighbours 1 P at 1.54 Å, 1 Ga at 1.95 Å
O ×8 at 0.5839 0.7913 0.5489; neighbours 1 P at 1.54 Å, 1 Ga at 1.92 Å
O ×8 at 0.5033 0.7965 0.7895; neighbours 1 P at 1.53 Å, 1 Ga at 1.94 Å
O ×8 at 0.4878 0.0133 0.6468; neighbours 1 P at 1.53 Å, 1 Ga at 1.96 Å
O ×8 at 0.3341 0.5576 0.5585; neighbours 2 H at 0.97–0.99 Å, 1 Ga at 2.03 Å
O ×8 at 0.2312 0.6098 0.8087; neighbours 2 H at 0.98 Å, 1 Ga at 1.97 Å
Volume 102.9 Å³ per formula unit, formation energy -501 kcal/mol